Mixtures of solids and their lowest-energy products at 0 K (calculated, from a machine-learned potential)

ZrS2 + Rh2S3: no products of lower energy found

Cr2O3 + 2 Nd = 2 Cr + Nd2O3
Formation energies (kcal/mol): Cr2O3 -271; Nd 0; Cr 0; Nd2O3 -432.
ΔE = 2×(0) + 1×(-432) − 1×(-271) − 2×(0) = -161 ± 3 kcal/mol

* * *

HgF2 + Eu → Hg + EuF2   -759 ± 8 kJ/mol
ReS2 + Cu: no products of lower energy found
Al2S3 + Tl: no products of lower energy found

* * *

3 PbS + 2 Nd = 3 Pb + Nd2S3   -211 ± 6 kcal/mol
MnTe + Eu = Mn + EuTe   -65 ± 3 kcal/mol
CdF2 + XeF2: no products of lower energy found